Crystal structure (computed, machine-learned potential, ±3 kJ/mol per atom)

AlPO4
Space group P2_1 (No. 4), 60 atoms in the conventional cell
Cell: a = 9.687 Å, b = 8.305 Å, c = 13.496 Å, β = 108.22 °
Al ×2; neighbours 4 O at 1.72–1.74 Å
Al ×2; neighbours 4 O at 1.72–1.74 Å
Al ×2; neighbours 4 O at 1.73 Å
Al ×2; neighbours 4 O at 1.73 Å
Al ×2; neighbours 4 O at 1.73 Å
P ×2; neighbours 4 O at 1.51–1.53 Å
P ×2; neighbours 4 O at 1.52 Å
P ×2; neighbours 4 O at 1.51 Å
P ×2; neighbours 4 O at 1.51 Å
P ×2; neighbours 4 O at 1.52 Å
O ×2; neighbours 1 P at 1.51 Å, 1 Al at 1.72 Å
O ×2; neighbours 1 P at 1.51 Å, 1 Al at 1.73 Å
O ×2; neighbours 1 P at 1.52 Å, 1 Al at 1.73 Å
O ×2; neighbours 1 P at 1.52 Å, 1 Al at 1.74 Å
O ×2; neighbours 1 P at 1.52 Å, 1 Al at 1.74 Å
O ×2; neighbours 1 P at 1.52 Å, 1 Al at 1.73 Å
O ×2; neighbours 1 P at 1.52 Å, 1 Al at 1.73 Å
O ×2; neighbours 1 P at 1.52 Å, 1 Al at 1.73 Å
O ×2; neighbours 1 P at 1.52 Å, 1 Al at 1.74 Å
O ×2; neighbours 1 P at 1.52 Å, 1 Al at 1.73 Å
O ×2; neighbours 1 P at 1.53 Å, 1 Al at 1.74 Å
O ×2; neighbours 1 P at 1.52 Å, 1 Al at 1.72 Å
O ×2; neighbours 1 P at 1.52 Å, 1 Al at 1.74 Å
O ×2; neighbours 1 P at 1.52 Å, 1 Al at 1.74 Å
O ×2; neighbours 1 P at 1.52 Å, 1 Al at 1.74 Å
O ×2; neighbours 1 P at 1.52 Å, 1 Al at 1.74 Å
O ×2; neighbours 1 P at 1.52 Å, 1 Al at 1.73 Å
O ×2; neighbours 1 P at 1.52 Å, 1 Al at 1.73 Å
O ×2; neighbours 1 P at 1.51 Å, 1 Al at 1.73 Å
O ×2; neighbours 1 P at 1.53 Å, 1 Al at 1.74 Å
Volume 103.1 Å³ per formula unit, formation energy -1733 kJ/mol

---

Crystal structures (±1.2 kcal/mol per atom)

### Zn3Pb3WP2O14
Space group P321 (No. 150), 23 atoms in the conventional cell
Cell: a = 8.373 Å, c = 5.146 Å
Zn ×3; neighbours 4 O at 1.93–1.97 Å
P ×2; neighbours 4 O at 1.52–1.55 Å
Pb ×3; neighbours 8 O at 2.32–2.89 Å
W ×1; neighbours 6 O at 1.91 Å
O ×6; neighbours 1 W at 1.91 Å, 1 Zn at 1.93 Å, 1 Pb at 2.32 Å
O ×2; neighbours 1 P at 1.52 Å, 3 Pb at 2.88 Å
O ×6; neighbours 1 P at 1.55 Å, 1 Zn at 1.97 Å, 2 Pb at 2.69–2.89 Å
Volume 312.4 Å³ per formula unit, formation energy -1085 kcal/mol

### V5Cr5Ge6
Space group Cm (No. 8), 32 atoms in the conventional cell
Cell: a = 13.332 Å, b = 4.805 Å, c = 9.417 Å, β = 134.82 °
V ×2; neighbours 6 Ge at 2.49–2.74 Å, 5 Cr at 2.62–3.23 Å, 4 V at 2.80–2.91 Å
V ×2; neighbours 6 Ge at 2.51–2.73 Å, 5 Cr at 2.60–3.24 Å, 4 V at 2.80–2.90 Å
V ×2; neighbours 6 Ge at 2.50–2.71 Å, 7 Cr at 2.55–3.25 Å, 2 V at 2.89 Å
V ×4; neighbours 5 V at 2.40–2.91 Å, 4 Ge at 2.53 Å, 5 Cr at 2.90–2.92 Å
Cr ×2; neighbours 6 Ge at 2.49–2.73 Å, 6 V at 2.55–3.23 Å, 3 Cr at 2.80–3.25 Å
Cr ×2; neighbours 6 Ge at 2.48–2.74 Å, 6 V at 2.60–3.20 Å, 3 Cr at 2.78–3.25 Å
Cr ×2; neighbours 6 Ge at 2.47–2.74 Å, 3 Cr at 2.60–2.78 Å, 6 V at 2.92–3.24 Å
Cr ×2; neighbours 6 Ge at 2.49–2.73 Å, 5 V at 2.62–3.25 Å, 4 Cr at 2.80–3.16 Å
Cr ×2; neighbours 6 Ge at 2.48–2.73 Å, 5 Cr at 2.60–3.25 Å, 4 V at 2.80–2.90 Å
Ge ×4; neighbours 2 Ge at 2.40 Å, 5 Cr at 2.56–2.59 Å, 3 V at 2.58 Å
Ge ×2; neighbours 6 Cr at 2.48–2.74 Å, 4 V at 2.50–2.54 Å
Ge ×2; neighbours 5 Cr at 2.48–2.73 Å, 5 V at 2.52–2.74 Å
Ge ×2; neighbours 5 Cr at 2.48–2.73 Å, 5 V at 2.51–2.71 Å
Ge ×2; neighbours 4 Cr at 2.47–2.74 Å, 6 V at 2.49–2.73 Å
Volume 214.0 Å³ per formula unit, formation energy -79 kcal/mol

### Li9Co5Mn2O16
Space group Cm (No. 8), 64 atoms in the conventional cell
Cell: a = 9.524 Å, b = 2.814 Å, c = 19.813 Å, β = 99.33 °
Li ×2; neighbours 6 O at 1.98–2.28 Å
Li ×2; neighbours 5 O at 2.03–2.04 Å
Li ×2; neighbours 6 O at 1.92–2.41 Å
Li ×2; neighbours 6 O at 1.99–2.10 Å
Li ×2; neighbours 6 O at 2.05–2.11 Å
Li ×2; neighbours 6 O at 2.05–2.11 Å
Li ×2; neighbours 6 O at 2.04–2.11 Å
Li ×2; neighbours 6 O at 1.98–2.11 Å
Li ×2; neighbours 6 O at 2.04–2.17 Å
Mn ×2; neighbours 6 O at 1.77–2.03 Å, 2 Mn at 2.81 Å
Mn ×2; neighbours 6 O at 1.82–1.99 Å, 2 Mn at 2.81 Å
Co ×2; neighbours 5 O at 1.75–2.10 Å
Co ×2; neighbours 6 O at 1.90–1.92 Å
Co ×2; neighbours 6 O at 1.91 Å
Co ×2; neighbours 6 O at 1.91 Å
Co ×2; neighbours 6 O at 1.91 Å
O ×2; neighbours 1 Co at 1.91 Å, 2 Mn at 1.95 Å, 3 Li at 2.09–2.28 Å
O ×2; neighbours 1 Mn at 1.77 Å, 5 Li at 1.98–2.04 Å
O ×2; neighbours 4 Li at 1.92–2.17 Å, 2 Co at 1.95 Å
O ×2; neighbours 2 Mn at 1.88 Å, 3 Li at 1.99–2.19 Å
O ×2; neighbours 2 Co at 1.92 Å, 1 Mn at 1.99 Å, 3 Li at 2.08 Å
O ×2; neighbours 3 Co at 1.90 Å, 3 Li at 2.09 Å
O ×2; neighbours 3 Co at 1.91 Å, 3 Li at 2.09 Å
O ×2; neighbours 3 Co at 1.91 Å, 3 Li at 2.09–2.11 Å
O ×2; neighbours 1 Co at 1.75 Å, 5 Li at 1.98–2.08 Å
O ×2; neighbours 1 Mn at 1.82 Å, 2 Li at 2.04 Å, 2 Co at 2.10 Å
O ×2; neighbours 1 Co at 1.92 Å, 2 Mn at 1.94 Å, 3 Li at 2.10–2.41 Å
O ×2; neighbours 3 Co at 1.91 Å, 3 Li at 2.07–2.11 Å
O ×2; neighbours 3 Co at 1.91 Å, 3 Li at 2.05–2.11 Å
O ×2; neighbours 3 Co at 1.91 Å, 3 Li at 2.05–2.11 Å
O ×2; neighbours 2 Co at 1.91 Å, 1 Mn at 2.03 Å, 3 Li at 2.04–2.09 Å
O ×2; neighbours 2 Mn at 1.89 Å, 4 Li at 1.98–2.18 Å
Volume 262.0 Å³ per formula unit, formation energy -1388 kcal/mol

### Er5Pd2Bi
Space group I4/mcm (No. 140), 32 atoms in the conventional cell
Cell: a = 7.749 Å, c = 13.170 Å
Er ×4; neighbours 4 Pd at 3.00 Å, 2 Bi at 3.29 Å, 8 Er at 3.47 Å
Er ×16; neighbours 3 Pd at 2.92 Å, 2 Bi at 3.27 Å, 11 Er at 3.38–4.15 Å
Bi ×4; neighbours 10 Er at 3.27–3.29 Å
Pd ×8; neighbours 8 Er at 2.92–3.00 Å, 1 Pd at 3.01 Å
Volume 197.7 Å³ per formula unit, formation energy -144 kcal/mol